## Mixtures of solids and their lowest-energy products at 0 K (computed)

RbBr + Th: no products of lower energy found
3 FeI2 + 2 Lu → 3 Fe + 2 LuI3   -185 ± 5 kcal/mol
H2O + La2O3 → 2 LaHO2   -16 ± 6 kcal/mol
8 CrF3 + 8 RbF → Rb2Cr5F17 + 3 Rb2CrF5   -130 ± 7 kcal/mol
2 GaBr3 + 3 Cd → 2 Ga + 3 CdBr2   -40 ± 5 kcal/mol
Al2S3 + Os: no products of lower energy found
Tl2O3 + 3 Mg → 2 Tl + 3 MgO   -335 ± 4 kcal/mol
HoCl3 + TmCl3: no products of lower energy found
Er2Te3 + 6 Li → 2 Er + 3 Li2Te   -59 ± 10 kcal/mol
NiCl2 + Cu: no products of lower energy found

* * *

Sc2Se3 + 2 Nd -> Sc + 2 NdSe + ScSe
Formation energies (kJ/mol): Sc2Se3 -950; Nd 0; Sc 0; NdSe -417; ScSe -346.
ΔE = 1×(0) + 2×(-417) + 1×(-346) − 1×(-950) − 2×(0) = -230 ± 30 kJ/mol

B2S3 + MgS: no products of lower energy found

BeCl2 + 2 CsCl -> Cs2BeCl4
Formation energies (kJ/mol): BeCl2 -500.8; CsCl -443.9; Cs2BeCl4 -1471.3.
ΔE = 1×(-1471.3) − 1×(-500.8) − 2×(-443.9) ≈ -83 ± 5 kJ/mol

* * *

5 SnCl4 + 4 Pa → 3 Sn + 4 PaCl4 + 2 SnCl2   -529 ± 13 kcal/mol
6 CoO + 3 PbO2 → 2 Co3O4 + Pb3O4   -90 ± 8 kcal/mol
TiS2 + RuS2: no products of lower energy found
SbF3 + 3 Li → Sb + 3 LiF   -221 ± 3 kcal/mol

* * *

ReSe2 + 2 Eu ⟶ Re + 2 EuSe   -8.12 ± 0.19 eV
4 BiCl3 + 3 Hf ⟶ 4 Bi + 3 HfCl4   -15.09 ± 0.4 eV
Tl2S + Ba ⟶ 2 Tl + BaS   -4.03 ± 0.14 eV
TbI3 + MgI2: no products of lower energy found
2 CsCl + YbCl3 ⟶ Cs2YbCl5   -0.91 ± 0.06 eV
TlI + AsI3: no products of lower energy found
ErF3 + Mo: no products of lower energy found
Li2Te + MnTe: no products of lower energy found
ZrI4 + TiI4: no products of lower energy found
BaI2 + SiI4: no products of lower energy found